# Crystal structures (calculated, ±5 kJ/mol per atom)

### CuCr2O4
Space group I4_1/amd (No. 141), 28 atoms in the conventional cell, origin choice 2
Cell: a = 6.032 Å, c = 7.702 Å
Cr ×8 at 0.7500 0.2500 0.7500; neighbours 6 O at 1.98 Å
Cu ×4 at 0.5000 0.2500 0.1250; neighbours 4 O at 1.96 Å
O ×16 at 0.7866 0.2500 0.0049; neighbours 1 Cu at 1.96 Å, 3 Cr at 1.98 Å
Volume 70.0 Å³ per formula unit, formation energy -1296 kJ/mol
Same arrangement of atoms: CuGa2O4, CuRh2O4

### Pt6Si5
Space group P2_1/m (No. 11), 22 atoms in the conventional cell
Cell: a = 6.148 Å, b = 3.490 Å, c = 15.388 Å, β = 93.72 °
Si ×2 at 0.7221 0.2500 0.4256; neighbours 7 Pt at 2.32–2.87 Å
Si ×2 at 0.8135 0.7500 0.2803; neighbours 6 Pt at 2.37–3.03 Å
Si ×2 at 0.2671 0.7500 0.3350; neighbours 6 Pt at 2.34–2.50 Å
Si ×2 at 0.9347 0.7500 0.0643; neighbours 6 Pt at 2.40–2.52 Å
Si ×2 at 0.4469 0.2500 0.1193; neighbours 7 Pt at 2.45–2.62 Å
Pt ×2 at 0.0265 0.2500 0.5754; neighbours 5 Si at 2.33–2.87 Å, 5 Pt at 2.89–2.91 Å
Pt ×2 at 0.3523 0.2500 0.4481; neighbours 5 Si at 2.32–2.67 Å, 6 Pt at 2.80–2.92 Å
Pt ×2 at 0.5076 0.2500 0.2809; neighbours 6 Si at 2.47–2.57 Å, 4 Pt at 2.72–2.88 Å
Pt ×2 at 0.8432 0.2500 0.1741; neighbours 5 Si at 2.41–2.53 Å, 4 Pt at 2.72–2.89 Å
Pt ×2 at 0.2190 0.7500 0.1787; neighbours 5 Si at 2.40–3.03 Å, 5 Pt at 2.80–2.89 Å
Pt ×2 at 0.3040 0.7500 0.0018; neighbours 6 Si at 2.46–2.62 Å, 4 Pt at 2.80–2.98 Å
Volume 164.7 Å³ per formula unit, formation energy -672 kJ/mol

### Mg2Co3O8
Space group P6_3mc (No. 186), 26 atoms in the conventional cell
Cell: a = 5.652 Å, c = 9.193 Å
Mg ×2 at 0.3333 0.6667 0.5199; neighbours 6 O at 2.06 Å
Mg ×2 at 0.3333 0.6667 0.9250; neighbours 4 O at 1.91–1.96 Å
Co ×6 at 0.8357 0.1643 0.7453; neighbours 6 O at 1.82–1.93 Å
O ×6 at 0.1583 0.3166 0.6466; neighbours 2 Co at 1.82 Å, 1 Mg at 2.07 Å
O ×6 at 0.4816 0.9632 0.3609; neighbours 2 Co at 1.89 Å, 2 Mg at 1.91–2.06 Å
O ×2 at 0.0000 0.0000 0.8524; neighbours 3 Co at 1.89 Å
O ×2 at 0.6667 0.3333 0.6378; neighbours 3 Co at 1.93 Å, 1 Mg at 1.96 Å
Volume 127.2 Å³ per formula unit, formation energy -2064 kJ/mol
Same arrangement of atoms: Zn2Fe3O8, Zn2Cr3O8, Ca2Sn3O8, Zn2Co3O8

### Na6Sn4Si5SO24
Space group P1 (No. 1), 120 atoms in the conventional cell
Cell: a = 8.891 Å, b = 8.891 Å, c = 22.050 Å, α = 89.65 °, β = 89.71 °, γ = 60.00 °
Na: neighbours 6 to 8 O at 2.29–3.05 Å
Si: neighbours 4 O at 1.59–1.65 Å
Sn: neighbours 6 O at 1.93–2.33 Å
S: neighbours 4 O at 1.45–1.48 Å
O: neighbours 0 to 1 Si at 1.59–1.65 Å, 1 Sn at 1.93–2.33 Å, 0 to 3 Na at 2.29–3.05 Å, 0 to 1 S at 1.45–1.48 Å
Volume 503.2 Å³ per formula unit, formation energy -9354 kJ/mol

### TiVO4
Space group Pmn2_1 (No. 31), 12 atoms in the conventional cell
Cell: a = 3.824 Å, b = 3.707 Å, c = 9.417 Å
Ti ×2 at 0.0000 0.2665 0.2602; neighbours 6 O at 1.88–2.15 Å
V ×2 at 0.0000 0.8099 0.9959; neighbours 6 O at 1.70–2.07 Å
O ×2 at 0.0000 0.2534 0.4597; neighbours 1 Ti at 1.88 Å, 2 V at 1.96 Å
O ×2 at 0.0000 0.2588 0.0325; neighbours 2 V at 1.70–2.07 Å, 1 Ti at 2.15 Å
O ×2 at 0.0000 0.7485 0.7943; neighbours 1 V at 1.91 Å, 2 Ti at 1.94 Å
O ×2 at 0.5000 0.2405 0.7074; neighbours 2 Ti at 1.89–1.94 Å, 1 V at 2.00 Å
Volume 66.8 Å³ per formula unit, formation energy -1653 kJ/mol

### Ce3NbSb5
Space group P6_3/mcm (No. 193), 18 atoms in the conventional cell
Cell: a = 9.344 Å, c = 6.163 Å
Ce ×6 at 0.0000 0.3821 0.7500; neighbours 9 Sb at 3.16–3.35 Å, 10 Ce at 3.79–5.05 Å, 2 Nb at 3.89 Å
Nb ×2 at 0.0000 0.0000 0.5000; neighbours 6 Sb at 2.87 Å, 2 Nb at 3.08 Å, 6 Ce at 3.89 Å
Sb ×6 at 0.0000 0.7411 0.7500; neighbours 2 Nb at 2.87 Å, 5 Ce at 3.16–3.35 Å
Sb ×4 at 0.6667 0.3333 0.5000; neighbours 2 Sb at 3.08 Å, 6 Ce at 3.30 Å
Volume 233.0 Å³ per formula unit, formation energy -918 kJ/mol
Same arrangement of atoms: Ce3HfSb5, U3VSb5

### CsPrS2
Space group P6_3/mmc (No. 194), 8 atoms in the conventional cell
Cell: a = 4.205 Å, c = 15.942 Å
Cs ×2 at 0.6667 0.3333 0.7500; neighbours 6 S at 3.47 Å
Pr ×2 at 0.0000 0.0000 0.0000; neighbours 6 S at 2.85 Å
S ×4 at 0.3333 0.6667 0.9059; neighbours 3 Pr at 2.85 Å, 3 Cs at 3.47 Å
Volume 122.1 Å³ per formula unit, formation energy -821 kJ/mol
Same arrangement of atoms: CsLuS2, TlScS2, Tb2CBr, TlInS2

### CaMn8O13F3
Space group P1 (No. 1), 25 atoms in the conventional cell
Cell: a = 5.712 Å, b = 6.632 Å, c = 6.995 Å, α = 94.85 °, β = 99.43 °, γ = 92.96 °
Ca ×1 at 0.7048 0.9255 0.2605; neighbours 2 F at 2.16–2.46 Å, 7 O at 2.19–3.14 Å
Mn ×1 at 0.3398 0.8756 0.6395; neighbours 5 O at 1.70–2.21 Å, 1 F at 2.03 Å
Mn ×1 at 0.7246 0.6258 0.8388; neighbours 4 O at 1.89–2.07 Å, 1 F at 2.11 Å
Mn ×1 at 0.1655 0.8751 0.1203; neighbours 4 O at 1.87–2.11 Å, 2 F at 2.09–2.19 Å
Mn ×1 at 0.1097 0.3478 0.6303; neighbours 5 O at 1.83–1.93 Å, 1 F at 2.07 Å, 3 Mn at 2.70–2.77 Å
Mn ×1 at 0.8637 0.1212 0.8500; neighbours 1 F at 1.87 Å, 5 O at 1.90–1.97 Å, 1 Mn at 2.73 Å
Mn ×1 at 0.9359 0.5759 0.3441; neighbours 5 O at 1.89–2.02 Å, 1 Mn at 2.70 Å
Mn ×1 at 0.5140 0.2814 0.4680; neighbours 5 O at 1.85–2.24 Å, 1 Mn at 2.77 Å
Mn ×1 at 0.4179 0.3449 0.0661; neighbours 4 O at 1.87–2.07 Å, 1 F at 2.05 Å
O ×1 at 0.0886 0.9183 0.8469; neighbours 3 Mn at 1.91–2.21 Å
O ×1 at 0.6230 0.9112 0.8508; neighbours 3 Mn at 1.91–2.01 Å, 1 Ca at 2.82 Å
O ×1 at 0.5407 0.8115 0.4950; neighbours 1 Mn at 1.70 Å, 1 Ca at 2.19 Å
O ×1 at 0.6634 0.3519 0.8794; neighbours 3 Mn at 1.89–2.07 Å
O ×1 at 0.9008 0.5482 0.6091; neighbours 3 Mn at 1.83–2.07 Å
O ×1 at 0.1206 0.3238 0.8920; neighbours 3 Mn at 1.84–1.91 Å
O ×1 at 0.1002 0.8333 0.4029; neighbours 3 Mn at 1.89–2.11 Å, 1 Ca at 2.44 Å
O ×1 at 0.8373 0.1634 0.5829; neighbours 3 Mn at 1.90–2.11 Å, 1 Ca at 2.62 Å
O ×1 at 0.2051 0.3916 0.3956; neighbours 3 Mn at 1.85–2.02 Å
O ×1 at 0.9033 0.6783 0.0925; neighbours 3 Mn at 1.89–1.92 Å, 1 Ca at 2.38 Å
O ×1 at 0.3413 0.1471 0.6264; neighbours 3 Mn at 1.81–1.93 Å
O ×1 at 0.6613 0.3961 0.2808; neighbours 3 Mn at 1.86–1.89 Å, 1 Ca at 3.14 Å
O ×1 at 0.3883 0.0965 0.1839; neighbours 3 Mn at 1.87–2.24 Å, 1 Ca at 2.20 Å
F ×1 at 0.3602 0.5887 0.7180; neighbours 3 Mn at 2.03–2.11 Å
F ×1 at 0.4111 0.6552 0.0951; neighbours 2 Mn at 2.05–2.09 Å, 1 Ca at 2.46 Å
F ×1 at 0.9241 0.1215 0.1213; neighbours 2 Mn at 1.87–2.19 Å, 1 Ca at 2.16 Å
Volume 259.9 Å³ per formula unit, formation energy -4873 kJ/mol